Relaxed crystal structures (computed, ±0.7 kcal/mol per atom)

NaCeTi4O12
Space group Cm (No. 8), 36 atoms in the conventional cell
Cell: a = 7.445 Å, b = 7.616 Å, c = 7.707 Å, β = 92.03 °
Na ×2 at 0.9956 0.0000 0.0310
Ce ×2 at 0.5129 0.0000 0.4669
Ti ×4 at 0.2392 0.7704 0.7649
Ti ×4 at 0.2605 0.7485 0.2307
O ×4 at 0.4876 0.2002 0.7100
O ×4 at 0.5143 0.7478 0.2831
O ×2 at 0.1792 0.0000 0.7994
O ×2 at 0.7507 0.0000 0.6970
O ×2 at 0.7466 0.0000 0.2994
O ×2 at 0.2782 0.0000 0.2295
O ×4 at 0.7627 0.2091 0.9960
O ×4 at 0.2603 0.7974 0.5037
Volume 218.3 Å³ per formula unit, formation energy -1128 kcal/mol

TbPS
Space group Pnma (No. 62), 24 atoms in the conventional cell
Cell: a = 5.353 Å, b = 5.310 Å, c = 16.550 Å
Tb ×4 at 0.9841 0.7500 0.3624
Tb ×4 at 0.5155 0.7500 0.6465
P ×8 at 0.7933 0.9636 0.9975
S ×4 at 0.9852 0.7500 0.1888
S ×4 at 0.5121 0.7500 0.8167
Volume 58.8 Å³ per formula unit, formation energy -125 kcal/mol